Crystal structures (computed, machine-learned potential, ±0.05 eV/atom)

### NaCoPO4
Space group P2_1/c (No. 14), 28 atoms in the conventional cell
Cell: a = 5.209 Å, b = 9.968 Å, c = 9.011 Å, β = 125.12 °
Na ×4 at 0.2003 0.1181 0.4859
Co ×4 at 0.6954 0.1700 0.9938
P ×4 at 0.5806 0.5978 0.2783
O ×4 at 0.5357 0.0533 0.7855
O ×4 at 0.1156 0.1286 0.2058
O ×4 at 0.6966 0.3568 0.9135
O ×4 at 0.4143 0.1725 0.0718
Volume 95.7 Å³ per formula unit, formation energy -2.250 eV/atom

---

### MgFe4S8
Space group R-3m (No. 166), 39 atoms in the conventional cell
Cell: a = 6.603 Å, c = 17.800 Å
Mg ×3 at 0.6667 0.3333 0.8333
Fe ×9 at 0.8333 0.1667 0.6667
Fe ×3 at 0.0000 0.0000 0.0000
S ×18 at 0.8330 0.1670 0.9278
S ×6 at 0.3333 0.6667 0.9269
Volume 224.0 Å³ per formula unit, formation energy -0.495 eV/atom

---

### Ba4Pr3BiO12
Space group P-1 (No. 2), 20 atoms in the conventional cell
Cell: a = 6.149 Å, b = 6.178 Å, c = 8.686 Å, α = 89.99 °, β = 89.79 °, γ = 89.93 °
Ba ×2 at 0.4810 0.5068 0.2476
Ba ×2 at 0.9832 0.9977 0.2475
Pr ×1 at 0.0000 0.5000 0.0000
Pr ×1 at 0.5000 0.0000 0.5000
Pr ×1 at 0.0000 0.5000 0.5000
Bi ×1 at 0.5000 0.0000 0.0000
O ×2 at 0.5053 0.0681 0.2400
O ×2 at 0.0204 0.4264 0.2584
O ×2 at 0.2802 0.2517 0.9627
O ×2 at 0.7796 0.2157 0.5354
O ×2 at 0.7151 0.7211 0.4585
O ×2 at 0.2451 0.7823 0.0336
Volume 329.9 Å³ per formula unit, formation energy -2.939 eV/atom

---

### MgV4O8
Space group P1 (No. 1), 13 atoms in the conventional cell
Cell: a = 5.305 Å, b = 5.597 Å, c = 5.752 Å, α = 61.04 °, β = 77.96 °, γ = 77.91 °
Mg ×1 at 0.8239 0.8644 0.8642
V ×1 at 0.0867 0.2909 0.7926
V ×1 at 0.0760 0.7863 0.2966
V ×1 at 0.4659 0.7373 0.7115
V ×1 at 0.4970 0.2549 0.2571
O ×1 at 0.1763 0.8988 0.8830
O ×1 at 0.6156 0.0922 0.5756
O ×1 at 0.5937 0.5793 0.0848
O ×1 at 0.8533 0.6245 0.6529
O ×1 at 0.1681 0.4022 0.4186
O ×1 at 0.3113 0.3769 0.9041
O ×1 at 0.3331 0.9103 0.3775
O ×1 at 0.8186 0.0868 0.0863
Volume 145.0 Å³ per formula unit, formation energy -2.451 eV/atom

---

### Na2SO4
Space group Ama2 (No. 40), 28 atoms in the conventional cell
Cell: a = 6.899 Å, b = 8.857 Å, c = 5.582 Å
Na ×4 at 0.5000 0.5000 0.5705
Na ×4 at 0.7500 0.3120 0.0684
S ×4 at 0.7500 0.6503 0.0720
O ×8 at 0.4236 0.2542 0.0741
O ×4 at 0.2500 0.4494 0.2858
O ×4 at 0.2500 0.4459 0.8547
Volume 85.3 Å³ per formula unit, formation energy -2.076 eV/atom

---

### LaC
Space group P-6m2 (No. 187), 2 atoms in the conventional cell
Cell: a = 3.737 Å, c = 3.223 Å
La ×1 at 0.3333 0.6667 0.0000
C ×1 at 0.0000 0.0000 0.5000
Volume 39.0 Å³ per formula unit, formation energy 0.511 eV/atom

---

### MnIrAl2
Space group Fmmm (No. 69), 16 atoms in the conventional cell
Cell: a = 5.745 Å, b = 5.768 Å, c = 6.526 Å
Mn ×4 at 0.5000 0.5000 0.0000
Al ×8 at 0.2500 0.2500 0.7500
Ir ×4 at 0.5000 0.0000 0.0000
Volume 54.1 Å³ per formula unit, formation energy -0.585 eV/atom

---

### TlBS2
Space group R-3m (No. 166), 72 atoms in the conventional cell
Cell: a = 9.884 Å, c = 17.281 Å
Tl ×18 at 0.2005 0.7995 0.0781
B ×18 at 0.1282 0.5641 0.4608
S ×18 at 0.7532 0.8766 0.9064
S ×18 at 0.4405 0.5595 0.9082
Volume 81.2 Å³ per formula unit, formation energy -0.526 eV/atom

---

Average voltages against Na, lowest structures at 0 K (±0.14 V)

composition without Na	step	Na per unit of it	voltage against Na metal (V)
CoO4	Na4CoO4 to Na5CoO4	4 to 5	1.38
CoO4	Na5CoO4 to Na6CoO4	5 to 6	0.76

---

Crystal structure (±5 kJ/mol per atom)

### NaMg14Co
Space group Amm2 (No. 38), 32 atoms in the conventional cell
Cell: a = 10.074 Å, b = 6.378 Å, c = 10.917 Å
Na ×2 at 0.5000 0.0000 0.6690; neighbours 10 Mg at 3.07–3.19 Å, 2 Co at 3.19 Å
Mg ×2 at 0.0000 0.5000 0.6661; neighbours 12 Mg at 3.15–3.22 Å
Mg ×2 at 0.0000 0.0000 0.6639; neighbours 12 Mg at 3.08–3.21 Å
Mg ×4 at 0.5000 0.2430 0.9181; neighbours 8 Mg at 3.03–3.28 Å, 2 Co at 3.07–3.25 Å, 2 Na at 3.13–3.19 Å
Mg ×4 at 0.0000 0.2541 0.9169; neighbours 12 Mg at 3.07–3.26 Å
Mg ×8 at 0.2599 0.2404 0.0861; neighbours 1 Co at 2.98 Å, 10 Mg at 3.04–3.31 Å, 1 Na at 3.07 Å
Mg ×4 at 0.2670 0.5000 0.8279; neighbours 1 Co at 2.97 Å, 11 Mg at 3.03–3.27 Å
Mg ×4 at 0.2433 0.0000 0.8349; neighbours 11 Mg at 3.07–3.20 Å, 1 Na at 3.16 Å
Co ×2 at 0.5000 0.5000 0.6611; neighbours 10 Mg at 2.97–3.25 Å, 2 Na at 3.19 Å
Volume 350.7 Å³ per formula unit, formation energy 148 kJ/mol

---

Polymorphs of Na8Co5O14 (±7 meV/atom)

1) P-1, 289.6 Å³ per formula unit, energy above the lowest 0 meV/atom; a = 8.169 Å, b = 8.317 Å, c = 10.186 Å, α = 103.8 °, β = 103.6 °, γ = 112.3 °
   Na: 6 O at 2.23–2.95 Å
   Co: 6 O at 1.74–2.45 Å
   O: 1 to 6 Co at 1.74–2.45 Å, 0 to 5 Na at 2.23–2.95 Å

2) P-1, 291.3 Å³ per formula unit, energy above the lowest 1 meV/atom; a = 8.175 Å, b = 8.340 Å, c = 10.199 Å, α = 103.8 °, β = 103.4 °, γ = 112.4 °
   Na: 6 O at 2.24–2.98 Å
   Co: 6 O at 1.74–2.49 Å
   O: 1 to 6 Co at 1.74–2.49 Å, 0 to 5 Na at 2.24–2.98 Å

---

Polymorphs of NaMg14CoO16 (±20 kJ/mol)

a) P4/mmm, 294.9 Å³ per formula unit, relative energy 41.5 kJ/mol
   Na: 6 O at 2.10–2.24 Å
   Mg: 6 O at 1.96–2.24 Å
   Co: 6 O at 1.95–2.10 Å
   O: 0 to 2 Co at 1.95–2.10 Å, 4 to 6 Mg at 1.96–2.24 Å, 0 to 2 Na at 2.10–2.24 Å

b) Pmmm, 294.5 Å³ per formula unit, relative energy 0.0 kJ/mol
   Na: 6 O at 2.10–2.29 Å
   Mg: 6 O at 1.99–2.20 Å
   Co: 6 O at 1.89–2.10 Å
   O: 0 to 2 Co at 1.89–2.10 Å, 4 to 6 Mg at 1.99–2.20 Å, 0 to 2 Na at 2.10–2.29 Å

---

Crystal structures (±0.7 kcal/mol per atom)

### NaCo2O4
Space group Pmmn (No. 59), 28 atoms in the conventional cell, origin choice 2
Cell: a = 5.585 Å, b = 11.025 Å, c = 4.838 Å
Na ×2 at 0.7500 0.7500 0.6481
Na ×2 at 0.2500 0.7500 0.0288
Co ×4 at 0.5000 0.0000 0.5000
Co ×4 at 0.2500 0.0033 0.9979
O ×8 at 0.4983 0.9105 0.8334
O ×4 at 0.7500 0.0853 0.6704
O ×4 at 0.7500 0.5886 0.3366
Volume 74.5 Å³ per formula unit, formation energy -227 kcal/mol

---

### Na3CoO3
Space group Cmce (No. 64), 168 atoms in the conventional cell
Cell: a = 10.903 Å, b = 11.971 Å, c = 16.308 Å
Na ×16 at 0.7017 0.8233 0.5700
Na ×16 at 0.7073 0.9721 0.0864
Na ×8 at 0.7500 0.0804 0.2500
Na ×16 at 0.8379 0.3211 0.3128
Na ×8 at 0.0000 0.4748 0.2206
Na ×8 at 0.0000 0.1706 0.2214
Co ×8 at 0.0000 0.4990 0.4152
Co ×8 at 0.0000 0.3269 0.0910
Co ×8 at 0.0000 0.1520 0.4210
O ×8 at 0.6155 0.0000 0.5000
O ×16 at 0.6186 0.0061 0.3387
O ×16 at 0.8777 0.8199 0.3324
O ×16 at 0.8805 0.1379 0.3456
O ×16 at 0.8866 0.6625 0.9935
Volume 88.7 Å³ per formula unit, formation energy -239 kcal/mol

---

### Na9Co2O7
Space group Pca2_1 (No. 29), 72 atoms in the conventional cell
Cell: a = 9.399 Å, b = 9.815 Å, c = 10.192 Å
Na ×4 at 0.5901 0.5136 0.5941
Na ×4 at 0.7764 0.2849 0.7295
Na ×4 at 0.5702 0.6684 0.8656
Na ×4 at 0.5181 0.1580 0.8824
Na ×4 at 0.6520 0.5567 0.2926
Na ×4 at 0.7144 0.7734 0.5581
Na ×4 at 0.4873 0.2560 0.6307
Na ×4 at 0.6599 0.1049 0.4856
Na ×4 at 0.5736 0.0476 0.1495
Co ×4 at 0.6579 0.3983 0.9723
Co ×4 at 0.6921 0.9315 0.8082
O ×4 at 0.5407 0.2793 0.0744
O ×4 at 0.8433 0.3334 0.9499
O ×4 at 0.8035 0.7839 0.7901
O ×4 at 0.5867 0.9238 0.9671
O ×4 at 0.6579 0.0822 0.7088
O ×4 at 0.6646 0.5655 0.0589
O ×4 at 0.5944 0.4257 0.7998
Volume 235.1 Å³ per formula unit, formation energy -609 kcal/mol

---

### NaCo3O4
Space group Pmn2_1 (No. 31), 16 atoms in the conventional cell
Cell: a = 6.698 Å, b = 5.640 Å, c = 5.240 Å
Na ×2 at 0.0000 0.3311 0.9861
Co ×2 at 0.0000 0.6809 0.4971
Co ×4 at 0.7469 0.8303 0.9940
O ×2 at 0.0000 0.7120 0.8535
O ×2 at 0.0000 0.3544 0.4301
O ×4 at 0.7167 0.1538 0.8649
Volume 99.0 Å³ per formula unit, formation energy -242 kcal/mol

---

Bond lengths by coordination number

bond	neighbours	average length, median (Å)	average length, middle 80% (Å)	crystals	example
Co(IV)–O	6	1.88	1.85–1.93	101	LiCo2P3O12
Rh(IV)–O	6	1.99	1.97–2.01	17	Sr4RhO6
Ir(IV)–O	6	2.02	1.98–2.04	39	Ba2IrO4

---

Lowest-energy products of mixtures of solids, 0 K

CoO + Sc2O3: no products of lower energy found
BaS + Co: no products of lower energy found
3 ReF7 + 7 Sc ⟶ 3 Re + 7 ScF3   -7108 ± 60 kJ/mol
NiCl2 + TbCl3: no products of lower energy found
NdI3 + 3 K ⟶ Nd + 3 KI   -392 ± 13 kJ/mol
2 GeS + Mo ⟶ 2 Ge + MoS2   -160 ± 16 kJ/mol